## Bond lengths by coordination number (calculated, machine-learned potential)

| bond | neighbours | average length, median (Å) | average length, middle 80% (Å) | crystals | example |
| --- | --- | --- | --- | --- | --- |
| U(V)–O | 6 | 2.14 | 2.12–2.18 | 23 | Ba2U2O7 |
| U(V)–O | 8 | 2.26 | 2.23–2.27 | 6 | SrU2O6 |

---

## Crystal structures (±0.05 eV per atom)

U3O7
Space group Immm (No. 71), 20 atoms in the conventional cell
Cell: a = 3.738 Å, b = 5.538 Å, c = 11.173 Å
U ×2 at 0.0000 0.0000 0.0000
U ×4 at 0.0000 0.0000 0.6543
O ×4 at 0.5000 0.7862 0.0000
O ×8 at 0.5000 0.7298 0.6753
O ×2 at 0.5000 0.0000 0.5000
Volume 115.7 Å³ per formula unit, formation energy −34.70 eV per formula unit

Mg9Sn5
Space group R3 (No. 146), 84 atoms in the conventional cell
Cell: a = 13.122 Å, c = 13.267 Å
Mg ×9 at 0.7626 0.8353 0.5865
Mg ×9 at 0.2380 0.1652 0.4231
Mg ×9 at 0.2247 0.1473 0.7537
Mg ×9 at 0.7752 0.8529 0.2564
Mg ×9 at 0.0939 0.5053 0.5875
Mg ×9 at 0.9055 0.4939 0.4218
Sn ×3 at 0.0000 0.0000 0.1388
Sn ×3 at 0.0000 0.0000 0.8735
Sn ×3 at 0.0000 0.0000 0.3737
Sn ×3 at 0.0000 0.0000 0.6385
Sn ×9 at 0.6662 0.9953 0.5884
Sn ×9 at 0.3334 0.0045 0.4213
Volume 329.7 Å³ per formula unit, formation energy −3.34 eV per formula unit

MgY2Se4
Space group Pnma (No. 62), 28 atoms in the conventional cell
Cell: a = 8.094 Å, b = 7.557 Å, c = 11.820 Å
Y ×4 at 0.0644 0.2500 0.8144
Y ×4 at 0.0585 0.7500 0.5175
Mg ×4 at 0.1757 0.7500 0.8992
Se ×8 at 0.1262 0.5014 0.3388
Se ×4 at 0.8839 0.7500 0.9460
Se ×4 at 0.2372 0.2500 0.6071
Volume 180.8 Å³ per formula unit, formation energy −12.28 eV per formula unit

LiCoEu2O4
Space group Pmm2 (No. 25), 8 atoms in the conventional cell
Cell: a = 3.234 Å, b = 3.598 Å, c = 8.446 Å
Li ×1 at 0.0000 0.5000 0.9362
Eu ×1 at 0.5000 0.0000 0.6441
Eu ×1 at 0.0000 0.5000 0.3141
Co ×1 at 0.5000 0.0000 0.0140
O ×1 at 0.5000 0.0000 0.3669
O ×1 at 0.5000 0.5000 0.0959
O ×1 at 0.0000 0.0000 0.8665
O ×1 at 0.0000 0.5000 0.5924
Volume 98.3 Å³ per formula unit, formation energy −19.97 eV per formula unit